# Crystal structures (computed, ±0.03 eV/atom)

### MgCu3Ti2Nb2O12
Space group P1 (No. 1), 20 atoms in the conventional cell
Cell: a = 6.559 Å, b = 6.572 Å, c = 6.613 Å, α = 109.10 °, β = 110.91 °, γ = 107.67 °
Mg ×1 at 0.0838 0.4915 0.5898; neighbours 6 O at 2.10–2.23 Å
Ti ×1 at 0.0270 0.4610 0.0245; neighbours 6 O at 1.84–2.22 Å
Ti ×1 at 0.0324 0.9997 0.4872; neighbours 6 O at 1.83–2.24 Å, 2 Cu at 2.55–2.67 Å
Nb ×1 at 0.5522 0.5286 0.5510; neighbours 6 O at 1.86–2.16 Å, 1 Cu at 2.63 Å
Nb ×1 at 0.4975 0.9882 0.0290; neighbours 6 O at 1.86–2.25 Å
Cu ×1 at 0.7521 0.5398 0.2714; neighbours 3 O at 1.80–2.19 Å, 1 Cu at 2.23 Å, 1 Ti at 2.55 Å, 1 Nb at 2.63 Å
Cu ×1 at 0.5285 0.9986 0.5227; neighbours 4 O at 1.97–2.02 Å
Cu ×1 at 0.4576 0.3815 0.8791; neighbours 4 O at 1.98–2.36 Å, 1 Cu at 2.23 Å, 1 Ti at 2.67 Å
O ×1 at 0.1158 0.3115 0.8070; neighbours 2 Ti at 1.84–2.15 Å, 1 Cu at 1.98 Å, 1 Mg at 2.13 Å
O ×1 at 0.3464 0.8089 0.1489; neighbours 1 Nb at 1.86 Å, 1 Cu at 2.02 Å, 1 Ti at 2.22 Å
O ×1 at 0.7156 0.8140 0.5309; neighbours 1 Nb at 1.93 Å, 2 Cu at 1.97–2.19 Å, 1 Ti at 2.24 Å
O ×1 at 0.2122 0.8830 0.7246; neighbours 1 Nb at 1.91 Å, 1 Ti at 2.11 Å, 1 Mg at 2.18 Å
O ×1 at 0.2034 0.4804 0.3246; neighbours 1 Ti at 1.84 Å, 1 Nb at 2.09 Å, 1 Mg at 2.15 Å
O ×1 at 0.4964 0.6797 0.8148; neighbours 2 Nb at 1.93–2.06 Å, 1 Cu at 2.10 Å, 1 Mg at 2.23 Å
O ×1 at 0.4939 0.2815 0.2238; neighbours 1 Cu at 1.84 Å, 2 Nb at 1.95–2.05 Å
O ×1 at 0.8397 0.5179 0.7207; neighbours 1 Nb at 1.86 Å, 1 Mg at 2.10 Å, 1 Ti at 2.17 Å
O ×1 at 0.8416 0.1160 0.3219; neighbours 1 Ti at 1.87 Å, 1 Nb at 2.05 Å, 1 Mg at 2.12 Å
O ×1 at 0.3387 0.1826 0.5160; neighbours 1 Ti at 1.90 Å, 2 Cu at 1.98–2.02 Å, 1 Nb at 2.16 Å
O ×1 at 0.7103 0.1908 0.8937; neighbours 1 Ti at 1.92 Å, 2 Cu at 2.00–2.36 Å, 1 Nb at 2.25 Å
O ×1 at 0.9630 0.7331 0.2167; neighbours 1 Cu at 1.80 Å, 2 Ti at 1.83–2.08 Å
Volume 221.3 Å³ per formula unit, formation energy -2.288 eV/atom

---

### MgCu3Ti3NbO12
Space group P-1 (No. 2), 20 atoms in the conventional cell
Cell: a = 6.400 Å, b = 6.403 Å, c = 6.408 Å, α = 109.54 °, β = 109.05 °, γ = 109.77 °
Mg ×1 at 0.0000 0.0000 0.0000; neighbours 8 O at 2.55–2.57 Å
Ti ×1 at 0.5000 0.5000 0.5000; neighbours 6 O at 1.93–1.96 Å
Ti ×1 at 0.5000 0.0000 0.0000; neighbours 6 O at 1.94–1.96 Å
Ti ×1 at 0.0000 0.5000 0.0000; neighbours 6 O at 1.94–1.97 Å
Nb ×1 at 0.0000 0.0000 0.5000; neighbours 6 O at 1.95–1.98 Å
Cu ×1 at 0.0000 0.5000 0.5000; neighbours 4 O at 1.96 Å
Cu ×1 at 0.5000 0.0000 0.5000; neighbours 4 O at 2.02–2.04 Å
Cu ×1 at 0.5000 0.5000 0.0000; neighbours 4 O at 1.96 Å
O ×2 at 0.5241 0.6995 0.8242; neighbours 2 Ti at 1.96 Å, 1 Cu at 1.97 Å, 1 Mg at 2.57 Å
O ×2 at 0.2956 0.1800 0.4733; neighbours 1 Ti at 1.93 Å, 1 Nb at 1.95 Å, 1 Cu at 2.02 Å, 1 Mg at 2.56 Å
O ×2 at 0.7078 0.1805 0.8881; neighbours 2 Ti at 1.94 Å, 1 Cu at 2.04 Å, 1 Mg at 2.55 Å
O ×2 at 0.8200 0.5179 0.6975; neighbours 2 Ti at 1.96 Å, 1 Cu at 1.97 Å
O ×2 at 0.8197 0.1240 0.3024; neighbours 1 Ti at 1.96 Å, 1 Cu at 1.96 Å, 1 Nb at 1.98 Å
O ×2 at 0.1266 0.3022 0.8261; neighbours 1 Cu at 1.96 Å, 1 Ti at 1.96 Å, 1 Nb at 1.97 Å, 1 Mg at 2.57 Å
Volume 202.3 Å³ per formula unit, formation energy -2.408 eV/atom

---

### MgCu3NbS4
Space group P-43m (No. 215), 9 atoms in the conventional cell
Cell: a = 5.538 Å
Mg ×1 at 0.0000 0.0000 0.0000; neighbours 4 S at 2.41 Å
Nb ×1 at 0.5000 0.5000 0.5000; neighbours 4 S at 2.39 Å, 6 Cu at 2.77 Å
Cu ×3 at 0.5000 0.5000 0.0000; neighbours 4 S at 2.39 Å, 2 Nb at 2.77 Å
S ×4 at 0.2513 0.2513 0.7487; neighbours 1 Nb at 2.39 Å, 3 Cu at 2.39 Å, 1 Mg at 2.41 Å
Volume 169.9 Å³ per formula unit, formation energy -0.556 eV/atom

# Crystal structures (±0.05 eV per atom)

### Mg14NiCu
Space group Amm2 (No. 38), 32 atoms in the conventional cell
Cell: a = 9.774 Å, b = 6.353 Å, c = 10.653 Å
Mg ×2 at 0.5000 0.5000 0.8366
Mg ×2 at 0.5000 0.0000 0.8364
Mg ×4 at 0.0000 0.2484 0.6163
Mg ×4 at 0.5000 0.2488 0.5802
Mg ×8 at 0.2092 0.2531 0.4065
Mg ×4 at 0.2503 0.5000 0.6640
Mg ×4 at 0.2473 0.0000 0.6652
Cu ×2 at 0.0000 0.5000 0.8255
Ni ×2 at 0.0000 0.0000 0.8210
Volume 330.8 Å³ per formula unit, formation energy 0.41 eV per formula unit

---

### MgCu3Ni4O12
Space group R3 (No. 146), 60 atoms in the conventional cell
Cell: a = 10.012 Å, c = 6.146 Å
Mg ×3 at 0.6667 0.3333 0.4071
Cu ×9 at 0.8312 0.1668 0.6796
Ni ×3 at 0.6667 0.3333 0.8595
Ni ×9 at 0.4991 0.9983 0.5131
O ×9 at 0.7935 0.7502 0.9225
O ×9 at 0.5389 0.9141 0.7681
O ×9 at 0.6484 0.4809 0.6742
O ×9 at 0.8235 0.5098 0.0031
Volume 177.8 Å³ per formula unit, formation energy -19.64 eV per formula unit
Same arrangement of atoms: MgCo4Cu3O12

---

### MgCu2Ni2O8
Space group P2_1/c (No. 14), 52 atoms in the conventional cell
Cell: a = 6.280 Å, b = 8.103 Å, c = 11.613 Å, β = 92.62 °
Mg ×4 at 0.1177 0.1559 0.0515
Cu ×4 at 0.7388 0.2115 0.8923
Cu ×4 at 0.3920 0.0671 0.6318
Ni ×4 at 0.0903 0.4786 0.8403
Ni ×4 at 0.6144 0.0841 0.1334
O ×4 at 0.0033 0.1982 0.4191
O ×4 at 0.6598 0.0082 0.5854
O ×4 at 0.1890 0.5762 0.4798
O ×4 at 0.1167 0.1309 0.6524
O ×4 at 0.5254 0.8759 0.1387
O ×4 at 0.3367 0.8753 0.7116
O ×4 at 0.8499 0.5072 0.3005
O ×4 at 0.4221 0.2709 0.5702
Volume 147.6 Å³ per formula unit, formation energy -9.58 eV per formula unit

---

### Mg14CuNiO16
Space group Pmmm (No. 47), 32 atoms in the conventional cell
Cell: a = 4.178 Å, b = 8.322 Å, c = 8.435 Å
Mg ×1 at 0.0000 0.0000 0.0000
Mg ×1 at 0.0000 0.0000 0.5000
Mg ×2 at 0.5000 0.5000 0.2522
Mg ×2 at 0.5000 0.0000 0.2501
Mg ×2 at 0.5000 0.7477 0.0000
Mg ×2 at 0.5000 0.7489 0.5000
Mg ×4 at 0.0000 0.7475 0.2518
Cu ×1 at 0.0000 0.5000 0.0000
Ni ×1 at 0.0000 0.5000 0.5000
O ×2 at 0.0000 0.7443 0.0000
O ×2 at 0.0000 0.7531 0.5000
O ×4 at 0.5000 0.7496 0.2496
O ×1 at 0.5000 0.5000 0.0000
O ×1 at 0.5000 0.5000 0.5000
O ×1 at 0.5000 0.0000 0.0000
O ×1 at 0.5000 0.0000 0.5000
O ×2 at 0.0000 0.5000 0.2586
O ×2 at 0.0000 0.0000 0.2478
Volume 293.2 Å³ per formula unit, formation energy -91.43 eV per formula unit

---

### MgCu2Ni4O8
Space group P1 (No. 1), 15 atoms in the conventional cell
Cell: a = 5.375 Å, b = 5.476 Å, c = 5.723 Å, α = 85.51 °, β = 67.44 °, γ = 80.11 °
Mg ×1 at 0.8109 0.9224 0.5636
Cu ×1 at 0.0258 0.9777 0.0040
Cu ×1 at 0.8906 0.4013 0.3944
Ni ×1 at 0.4354 0.7221 0.2173
Ni ×1 at 0.4289 0.2110 0.2424
Ni ×1 at 0.8590 0.4737 0.8073
Ni ×1 at 0.3520 0.4850 0.7975
O ×1 at 0.6771 0.4249 0.1907
O ×1 at 0.2164 0.4988 0.1813
O ×1 at 0.6645 0.9234 0.2738
O ×1 at 0.0686 0.7277 0.7592
O ×1 at 0.1623 0.0075 0.2731
O ×1 at 0.1666 0.2478 0.7625
O ×1 at 0.5632 0.7162 0.8233
O ×1 at 0.6788 0.2604 0.7098
Volume 153.2 Å³ per formula unit, formation energy -16.79 eV per formula unit

---

### MgCu3Ni4O12
Space group Im-3 (No. 204), 40 atoms in the conventional cell
Cell: a = 7.075 Å
Mg ×2 at 0.5000 0.5000 0.5000
Cu ×6 at 0.0000 0.5000 0.0000
Ni ×8 at 0.2500 0.7500 0.2500
O ×24 at 0.3273 0.5000 0.8041
Volume 177.1 Å³ per formula unit, formation energy -19.60 eV per formula unit
Same arrangement of atoms: CaCu3Ge4O12, LaMn3Ti4O12, Cu3YMo4O12, Co4Cu3YO12